# Relaxed crystal structure (computed, ±1.2 kcal/mol per atom)

Ba2Ni3N2
Space group C222_1 (No. 20), 28 atoms in the conventional cell
Cell: a = 7.139 Å, b = 10.230 Å, c = 7.401 Å
Ba ×8 at 0.2517 0.8304 0.5895; neighbours 3 N at 2.81–2.85 Å
Ni ×4 at 0.5000 0.0733 0.7500; neighbours 2 N at 1.79 Å
Ni ×4 at 0.0000 0.9246 0.2500; neighbours 2 N at 1.79 Å
Ni ×4 at 0.7173 0.0000 0.5000; neighbours 2 N at 1.87 Å
N ×8 at 0.2503 0.5723 0.7294; neighbours 3 Ni at 1.79–1.87 Å, 3 Ba at 2.81–2.85 Å
Volume 135.1 Å³ per formula unit, formation energy −72 kcal/mol